## Crystal structures (computed, from a machine-learned potential, ±0.05 eV per atom)

### CuFe2H2As2O10
Space group Pbca (No. 61), 136 atoms in the conventional cell
Cell: a = 7.704 Å, b = 13.194 Å, c = 14.414 Å
Fe ×8 at 0.0278 0.0110 0.2391; neighbours 6 O at 1.92–2.18 Å
Fe ×8 at 0.2193 0.7623 0.4942; neighbours 6 O at 1.91–2.16 Å
Cu ×8 at 0.1302 0.3776 0.1248; neighbours 6 O at 1.93–2.42 Å
As ×8 at 0.0188 0.2529 0.3061; neighbours 4 O at 1.67–1.70 Å
As ×8 at 0.2411 0.5038 0.4421; neighbours 4 O at 1.66–1.69 Å
H ×8 at 0.0215 0.2083 0.1078; neighbours 1 O at 0.98 Å
H ×8 at 0.2217 0.5495 0.1415; neighbours 1 O at 0.98 Å
O ×8 at 0.0045 0.3583 0.2393; neighbours 1 As at 1.70 Å, 1 Cu at 1.93 Å, 1 Fe at 2.05 Å
O ×8 at 0.0231 0.1573 0.2294; neighbours 1 As at 1.68 Å, 1 Fe at 1.94 Å
O ×8 at 0.0274 0.2572 0.0566; neighbours 1 H at 0.98 Å, 1 Cu at 2.03 Å, 2 Fe at 2.04–2.16 Å
O ×8 at 0.0528 0.0023 0.8863; neighbours 1 As at 1.66 Å, 1 Fe at 1.92 Å
O ×8 at 0.0875 0.0096 0.3714; neighbours 1 As at 1.67 Å, 1 Fe at 1.96 Å, 1 Cu at 2.42 Å
O ×8 at 0.1599 0.7494 0.1288; neighbours 1 As at 1.67 Å, 1 Fe at 2.00 Å, 1 Cu at 2.34 Å
O ×8 at 0.2003 0.2578 0.3689; neighbours 1 As at 1.67 Å, 1 Fe at 1.91 Å
O ×8 at 0.2245 0.5000 0.1923; neighbours 1 H at 0.98 Å, 1 Cu at 2.02 Å, 2 Fe at 2.03–2.18 Å
O ×8 at 0.2300 0.5935 0.0153; neighbours 1 As at 1.68 Å, 1 Fe at 1.93 Å
O ×8 at 0.2417 0.8919 0.0102; neighbours 1 As at 1.69 Å, 1 Cu at 1.93 Å, 1 Fe at 2.05 Å
Volume 183.1 Å³ per formula unit, formation energy -24.43 eV per formula unit

---

### LiVPO5
Space group Cmme (No. 67), 32 atoms in the conventional cell
Cell: a = 8.731 Å, b = 9.025 Å, c = 4.375 Å
Li ×4 at 0.5000 0.0000 0.5000; neighbours 6 O at 2.02–2.45 Å
V ×4 at 0.5000 0.2500 0.9130; neighbours 5 O at 1.60–1.97 Å
P ×4 at 0.2500 0.0000 0.0000; neighbours 4 O at 1.53 Å
O ×16 at 0.1488 0.0963 0.2063; neighbours 1 P at 1.53 Å, 1 V at 1.97 Å, 1 Li at 2.02 Å
O ×4 at 0.5000 0.2500 0.2796; neighbours 1 V at 1.60 Å, 2 Li at 2.45 Å
Volume 86.2 Å³ per formula unit, formation energy -20.76 eV per formula unit